Mixtures of solids and their lowest-energy products at 0 K (calculated, from a machine-learned potential)

LuF3 + UF6: no products of lower energy found

MoCl4 + FeCl3: no products of lower energy found

NiSe + Os: no products of lower energy found

RhBr3 + HBr: no products of lower energy found

RhBr3 + PmBr3: no products of lower energy found

ErN + TmN: no products of lower energy found

---

Lu2FeS4 polymorphs (±7 meV/atom)

a) P1, 155.3 Å³ per formula unit, relative energy 82 meV/atom
   Lu: 6 S at 2.52–2.90 Å
   Fe: 4 to 6 S at 2.23–2.95 Å
   S: 0 to 3 Fe at 2.23–2.95 Å, 1 to 4 Lu at 2.52–2.90 Å

b) P1, 155.8 Å³ per formula unit, relative energy 80 meV/atom
   Lu: 6 S at 2.53–2.92 Å
   Fe: 4 to 6 S at 2.25–2.81 Å
   S: 1 to 4 Lu at 2.53–2.92 Å, 0 to 3 Fe at 2.25–2.81 Å

c) Fd-3m, 157.9 Å³ per formula unit, relative energy 0 meV/atom
   Lu: 6 S at 2.67 Å
   Fe: 4 S at 2.41 Å
   S: 1 Fe at 2.41 Å, 3 Lu at 2.67 Å

---

LuFe10Si2 polymorphs (±8 kJ/mol)

a) Fmmm, 164.1 Å³ per formula unit, relative energy 87.7 kJ/mol; a = 4.793 Å, b = 11.626 Å, c = 11.781 Å
   Lu (0.500, 0.000, 0.000): 16 Fe at 2.97–3.18 Å, 4 Si at 3.14 Å
   Fe (0.500, 0.681, 0.322): 11 Fe at 2.33–2.94 Å, 2 Si at 2.54 Å, 1 Lu at 2.97 Å
   Fe (0.750, 0.500, 0.250): 10 Fe at 2.40–2.57 Å, 2 Lu at 3.18 Å
   Fe (0.000, 0.889, 0.110): 2 Si at 2.39 Å, 8 Fe at 2.41–2.66 Å, 2 Lu at 3.01 Å
   Si (0.750, 0.750, 0.500): 8 Fe at 2.39–2.54 Å, 2 Si at 2.40 Å, 2 Lu at 3.14 Å

b) Immm, 163.2 Å³ per formula unit, relative energy 0.0 kJ/mol; a = 4.744 Å, b = 8.259 Å, c = 8.332 Å
   Lu (0.000, 0.500, 0.500): 16 Fe at 2.93–3.16 Å, 4 Si at 3.05 Å
   Fe (0.500, 0.000, 0.360): 11 Fe at 2.33–2.90 Å, 2 Si at 2.61 Å, 1 Lu at 3.00 Å
   Fe (0.000, 0.854, 0.500): 11 Fe at 2.41–2.90 Å, 2 Si at 2.55 Å, 1 Lu at 2.93 Å
   Fe (0.500, 0.292, 0.500): 9 Fe at 2.42–3.44 Å, 2 Si at 2.58 Å, 2 Lu at 2.93 Å
   Fe (0.250, 0.250, 0.750): 8 Fe at 2.37–2.55 Å, 2 Si at 2.39 Å, 2 Lu at 3.16 Å
   Si (0.000, 0.000, 0.770): 10 Fe at 2.39–2.61 Å, 2 Lu at 3.05 Å

---

LuFeO3 polymorphs (±7 meV/atom)

a) P6_3cm, 59.5 Å³ per formula unit, relative energy 2 meV/atom; a = 5.952 Å, c = 11.646 Å
   Lu (0.000, 0.000, 0.723): 7 O at 2.22–2.33 Å
   Lu (0.333, 0.667, 0.766): 7 O at 2.22–2.47 Å
   Fe (0.000, 0.334, 0.999): 5 O at 1.91–2.01 Å
   O (0.000, 0.305, 0.833): 1 Fe at 1.93 Å, 3 Lu at 2.22 Å
   O (0.000, 0.638, 0.662): 1 Fe at 1.91 Å, 3 Lu at 2.26 Å
   O (0.000, 0.000, 0.523): 3 Fe at 2.01 Å, 1 Lu at 2.33 Å
   O (0.333, 0.667, 0.979): 3 Fe at 2.00 Å, 1 Lu at 2.47 Å

b) Pnma, 54.1 Å³ per formula unit, relative energy 0 meV/atom; a = 5.543 Å, b = 7.525 Å, c = 5.185 Å
   Lu (0.926, 0.750, 0.021): 8 O at 2.17–2.67 Å
   Fe (0.500, 0.500, 0.000): 6 O at 1.99–2.02 Å
   O (0.308, 0.438, 0.688): 2 Fe at 1.99–2.02 Å, 3 Lu at 2.22–2.67 Å
   O (0.454, 0.250, 0.122): 2 Fe at 2.00 Å, 2 Lu at 2.17–2.23 Å

---

Relaxed crystal structures (±0.05 eV per atom)

### Lu4FeS7
Space group Cm (No. 8), 24 atoms in the conventional cell
Cell: a = 12.202 Å, b = 3.707 Å, c = 11.197 Å, β = 105.38 °
Lu ×2 at 0.8109 0.5000 0.2155
Lu ×2 at 0.6979 0.0000 0.8058
Lu ×2 at 0.5048 0.5000 0.0055
Lu ×2 at 0.8848 0.0000 0.5660
Fe ×2 at 0.6104 0.5000 0.4230
S ×2 at 0.7522 0.5000 0.6382
S ×2 at 0.7290 0.0000 0.3544
S ×2 at 0.6659 0.0000 0.0533
S ×2 at 0.8441 0.5000 0.9485
S ×2 at 0.9677 0.0000 0.2231
S ×2 at 0.5384 0.5000 0.7833
S ×2 at 0.9939 0.5000 0.4834
Volume 244.2 Å³ per formula unit, formation energy -24.10 eV per formula unit

---

### Lu6FeSb2
Space group P-62m (No. 189), 9 atoms in the conventional cell
Cell: a = 7.917 Å, c = 4.080 Å
Lu ×3 at 0.2372 0.0000 0.0000
Lu ×3 at 0.0000 0.6067 0.5000
Fe ×1 at 0.0000 0.0000 0.5000
Sb ×2 at 0.3333 0.6667 0.0000
Volume 221.5 Å³ per formula unit, formation energy -5.74 eV per formula unit
Same arrangement of atoms: Ti6BSi2, Y6MnBi2, Tm6FeSb2, Tb6FeSb2

---

Relaxed crystal structures (±0.05 eV/atom)

### LuNi2Ga
Space group P6_3/mmc (No. 194), 24 atoms in the conventional cell
Cell: a = 5.130 Å, c = 15.638 Å
Lu ×4; neighbours 9 Ni at 2.88–2.99 Å, 3 Ga at 3.03 Å, 4 Lu at 3.24–3.26 Å
Lu ×2; neighbours 6 Ga at 2.96 Å, 12 Ni at 3.22 Å, 2 Lu at 3.26 Å
Ga ×2; neighbours 6 Ni at 2.46 Å, 3 Lu at 2.96 Å, 3 Ga at 2.96 Å
Ga ×2; neighbours 6 Ni at 2.44 Å, 3 Lu at 2.96 Å, 3 Ga at 2.96 Å
Ga ×2; neighbours 6 Ni at 2.47 Å, 6 Lu at 3.03 Å
Ni ×12; neighbours 3 Ga at 2.44–2.47 Å, 4 Ni at 2.53–2.60 Å, 5 Lu at 2.88–3.22 Å
Volume 59.4 Å³ per formula unit, formation energy -0.626 eV/atom
Same arrangement of atoms: SmCo2Zn, CeNi2Zn, LaCo2Zn, CeCo2Zn

---

### CsNbO3
Space group P4mm (No. 99), 5 atoms in the conventional cell
Cell: a = 3.823 Å, c = 6.016 Å
Cs ×1; neighbours 8 O at 3.01–3.08 Å
Nb ×1; neighbours 5 O at 1.77–1.98 Å
O ×2; neighbours 2 Nb at 1.98 Å, 2 Cs at 3.08 Å
O ×1; neighbours 1 Nb at 1.77 Å, 4 Cs at 3.01 Å
Volume 87.9 Å³ per formula unit, formation energy -2.664 eV/atom

---

### Nb2O5
Space group C2/c (No. 15), 28 atoms in the conventional cell
Cell: a = 12.713 Å, b = 4.874 Å, c = 5.542 Å, β = 105.23 °
Nb ×8; neighbours 6 O at 1.79–2.20 Å
O ×8; neighbours 3 Nb at 1.94–2.20 Å
O ×4; neighbours 2 Nb at 1.91 Å
O ×8; neighbours 2 Nb at 1.79–2.08 Å
Volume 82.8 Å³ per formula unit, formation energy -2.841 eV/atom

---

### Bi13Pt3I7
Space group P-1 (No. 2), 92 atoms in the conventional cell
Cell: a = 9.146 Å, b = 15.843 Å, c = 22.169 Å, α = 103.88 °, β = 101.86 °, γ = 90.19 °
Bi ×2; neighbours 2 Pt at 2.87 Å, 3 I at 3.57–3.83 Å
Bi ×2; neighbours 2 Pt at 2.87 Å, 3 I at 3.69–3.78 Å
Bi ×2; neighbours 2 Pt at 2.85 Å, 3 I at 3.74–3.79 Å
Bi ×2; neighbours 2 Pt at 2.88–2.91 Å, 2 I at 3.50–3.65 Å
Bi ×2; neighbours 2 Pt at 2.89–2.91 Å, 2 I at 3.50–3.67 Å
Bi ×2; neighbours 2 Pt at 2.85 Å, 2 I at 3.74 Å
Bi ×2; neighbours 2 Pt at 2.88 Å, 3 I at 3.75–3.84 Å
Bi ×2; neighbours 2 Pt at 2.86 Å, 3 I at 3.56–3.81 Å
Bi ×2; neighbours 2 Pt at 2.89–2.91 Å, 2 I at 3.50–3.66 Å
Bi ×2; neighbours 2 Pt at 2.85 Å, 3 I at 3.74–3.76 Å
Bi ×2; neighbours 2 Pt at 2.88 Å, 3 I at 3.72–3.83 Å
Bi ×2; neighbours 2 Pt at 2.85 Å, 3 I at 3.57–3.80 Å
Bi ×2; neighbours 2 Pt at 2.88–2.91 Å, 2 I at 3.50–3.65 Å
Bi ×2; neighbours 2 Pt at 2.85 Å, 2 I at 3.76–3.80 Å
Bi ×2; neighbours 2 Pt at 2.84 Å, 3 I at 3.73–3.81 Å
Bi ×2; neighbours 2 Pt at 2.89–2.91 Å, 2 I at 3.50–3.66 Å
Bi ×2; neighbours 2 Pt at 2.88–2.91 Å, 2 I at 3.50–3.65 Å
Bi ×2; neighbours 2 Pt at 2.85 Å, 3 I at 3.74–3.79 Å
Bi ×2; neighbours 2 Pt at 2.85 Å, 3 I at 3.73–3.77 Å
Bi ×2; neighbours 2 Pt at 2.88–2.90 Å, 2 I at 3.50–3.66 Å
Bi ×2; neighbours 2 Pt at 2.86 Å, 3 I at 3.56–3.81 Å
Bi ×2; neighbours 2 Pt at 2.88 Å, 3 I at 3.70–3.77 Å
Bi ×2; neighbours 2 Pt at 2.87–2.90 Å, 2 I at 3.50–3.66 Å
Bi ×2; neighbours 2 Pt at 2.85 Å, 3 I at 3.79–3.82 Å
Bi ×2; neighbours 6 I at 2.95–3.31 Å
Bi ×2; neighbours 6 I at 2.91–3.38 Å
Pt ×2; neighbours 8 Bi at 2.85–2.91 Å
Pt ×2; neighbours 8 Bi at 2.85–2.91 Å
Pt ×2; neighbours 8 Bi at 2.85–2.89 Å
Pt ×2; neighbours 8 Bi at 2.85–2.90 Å
Pt ×2; neighbours 8 Bi at 2.84–2.91 Å
Pt ×2; neighbours 8 Bi at 2.85–2.89 Å
I ×2; neighbours 8 Bi at 3.74–3.84 Å
I ×2; neighbours 8 Bi at 3.73–3.83 Å
I ×2; neighbours 4 Bi at 3.65 Å
I ×2; neighbours 8 Bi at 3.50–3.58 Å
I ×2; neighbours 8 Bi at 3.50–3.58 Å
I ×2; neighbours 4 Bi at 3.65–3.67 Å
I ×2; neighbours 2 Bi at 3.09–3.31 Å
I ×2; neighbours 5 Bi at 2.95–3.79 Å
I ×2; neighbours 5 Bi at 2.96–3.79 Å
I ×2; neighbours 6 Bi at 3.12–3.81 Å
I ×2; neighbours 6 Bi at 3.15–3.79 Å
I ×2; neighbours 4 Bi at 2.94–3.82 Å
I ×2; neighbours 1 Bi at 2.91 Å
I ×2; neighbours 5 Bi at 3.12–3.78 Å
Volume 761.8 Å³ per formula unit, formation energy -0.236 eV/atom

---

### KTbRuC6N6O4
Space group Cmcm (No. 63), 76 atoms in the conventional cell
Cell: a = 7.393 Å, b = 12.873 Å, c = 14.226 Å
K ×4; neighbours 6 N at 2.92 Å, 2 O at 3.29 Å
Tb ×4; neighbours 6 N at 2.38 Å
Ru ×4; neighbours 6 C at 2.02 Å
C ×8; neighbours 1 N at 1.17 Å, 1 Ru at 2.02 Å
C ×16; neighbours 1 N at 1.17 Å, 1 Ru at 2.02 Å
N ×8; neighbours 1 C at 1.17 Å, 1 Tb at 2.38 Å, 1 K at 2.92 Å
N ×16; neighbours 1 C at 1.17 Å, 1 Tb at 2.38 Å, 1 K at 2.92 Å
O ×8; neighbours 2 O at 1.47 Å, 1 K at 3.29 Å
O ×8; neighbours 2 O at 1.47 Å
Volume 338.5 Å³ per formula unit, formation energy -0.034 eV/atom

---

### CaEr15Si8Se11ClO28
Space group Cm (No. 8), 128 atoms in the conventional cell
Cell: a = 18.013 Å, b = 11.758 Å, c = 11.732 Å, β = 130.31 °
Ca ×2; neighbours 4 O at 2.32–2.83 Å, 5 Se at 2.91–3.51 Å
Er ×4; neighbours 3 O at 2.27–2.45 Å, 5 Se at 2.83–3.39 Å
Er ×4; neighbours 6 O at 2.28–2.65 Å, 2 Se at 2.86 Å, 1 Cl at 2.92 Å
Er ×2; neighbours 3 O at 2.28–2.37 Å, 5 Se at 2.82–3.22 Å
Er ×4; neighbours 6 O at 2.36–2.74 Å, 3 Se at 2.85–2.91 Å
Er ×4; neighbours 6 O at 2.33–2.70 Å, 3 Se at 2.85–2.89 Å
Er ×4; neighbours 6 O at 2.32–2.58 Å, 2 Se at 2.83–2.87 Å, 1 Cl at 2.92 Å
Er ×2; neighbours 4 O at 2.28–2.76 Å, 5 Se at 2.84–3.49 Å
Er ×4; neighbours 3 O at 2.26–2.41 Å, 5 Se at 2.84–3.33 Å
Er ×2; neighbours 3 O at 2.28–2.36 Å, 5 Se at 2.89–3.15 Å
Si ×4; neighbours 4 O at 1.61–1.65 Å
Si ×2; neighbours 4 O at 1.62–1.65 Å
Si ×2; neighbours 4 O at 1.62–1.64 Å
Si ×2; neighbours 4 O at 1.63 Å
Si ×2; neighbours 4 O at 1.62–1.64 Å
Si ×4; neighbours 4 O at 1.61–1.64 Å
Se ×4; neighbours 6 Er at 2.86–3.39 Å
Se ×2; neighbours 3 Er at 2.82 Å, 1 Ca at 2.97 Å
Se ×2; neighbours 4 Er at 2.85 Å
Se ×4; neighbours 5 Er at 2.87–3.15 Å, 1 Ca at 3.51 Å
Se ×4; neighbours 6 Er at 2.87–3.49 Å
Se ×4; neighbours 5 Er at 2.83–3.27 Å, 1 Ca at 2.91 Å
Se ×2; neighbours 4 Er at 2.84–2.89 Å
Cl ×2; neighbours 4 Er at 2.92 Å
O ×4; neighbours 1 Si at 1.65 Å, 3 Er at 2.27–2.41 Å
O ×4; neighbours 1 Si at 1.61 Å, 3 Er at 2.36–2.65 Å
O ×4; neighbours 1 Si at 1.62 Å, 3 Er at 2.32–2.74 Å
O ×2; neighbours 2 Si at 1.64 Å, 1 Er at 2.76 Å
O ×4; neighbours 1 Si at 1.63 Å, 3 Er at 2.34–2.52 Å
O ×4; neighbours 1 Si at 1.61 Å, 3 Er at 2.34–2.70 Å
O ×2; neighbours 1 Si at 1.65 Å, 3 Er at 2.28–2.36 Å
O ×4; neighbours 1 Si at 1.63 Å, 3 Er at 2.35–2.59 Å
O ×4; neighbours 1 Si at 1.63 Å, 3 Er at 2.33–2.48 Å
O ×2; neighbours 2 Si at 1.63 Å
O ×2; neighbours 1 Si at 1.64 Å, 3 Er at 2.28–2.41 Å
O ×4; neighbours 1 Si at 1.62 Å, 2 Er at 2.28–2.49 Å, 1 Ca at 2.53 Å
O ×4; neighbours 1 Si at 1.62 Å, 3 Er at 2.36–2.58 Å
O ×2; neighbours 1 Si at 1.64 Å, 1 Ca at 2.32 Å, 2 Er at 2.36 Å
O ×2; neighbours 2 Si at 1.62 Å
O ×2; neighbours 1 Si at 1.64 Å, 3 Er at 2.28–2.37 Å
O ×4; neighbours 1 Si at 1.64 Å, 3 Er at 2.26–2.39 Å
O ×2; neighbours 2 Si at 1.63 Å, 1 Ca at 2.83 Å
Volume 947.4 Å³ per formula unit, formation energy -3.186 eV/atom

---

### BaMg6Zr
Space group P4/mmm (No. 123), 8 atoms in the conventional cell
Cell: a = 6.734 Å, c = 4.679 Å
Ba ×1; neighbours 12 Mg at 3.37–3.52 Å, 2 Ba at 4.68 Å, 4 Zr at 4.76 Å
Mg ×2; neighbours 8 Mg at 3.35 Å, 2 Ba at 3.37 Å, 2 Zr at 3.37 Å
Mg ×4; neighbours 6 Mg at 3.01–3.35 Å, 2 Zr at 3.16 Å, 2 Ba at 3.52 Å
Zr ×1; neighbours 12 Mg at 3.16–3.37 Å, 4 Ba at 4.76 Å
Volume 212.2 Å³ per formula unit, formation energy 0.100 eV/atom
Same arrangement of atoms: RbMg6Hf, KMg6Hf, RbMg6Nb

---

### PbIn8N6
Space group P1 (No. 1), 45 atoms in the conventional cell
Cell: a = 5.373 Å, b = 12.339 Å, c = 14.289 Å, α = 102.01 °, β = 94.77 °, γ = 90.48 °
In ×1; neighbours 3 N at 2.20–2.25 Å
In ×1; neighbours 3 N at 2.07–2.21 Å, 1 In at 2.75 Å
In ×1; neighbours 3 N at 2.13–2.37 Å, 1 In at 2.72 Å
In ×1; neighbours 3 N at 2.21–2.25 Å
In ×1; neighbours 3 N at 2.11–2.32 Å, 1 In at 2.75 Å
In ×1; neighbours 3 N at 2.13–2.28 Å, 1 In at 2.72 Å
In ×1; neighbours 3 N at 2.18–2.37 Å
In ×1; neighbours 3 N at 2.04–2.16 Å
In ×1; neighbours 3 N at 2.15–2.18 Å, 1 In at 2.74 Å
In ×1; neighbours 3 N at 2.12–2.40 Å, 1 In at 2.83 Å
In ×1; neighbours 3 N at 2.20–2.27 Å, 1 In at 2.88 Å
In ×1; neighbours 3 N at 2.07–2.18 Å
In ×1; neighbours 2 N at 2.21–2.33 Å, 1 In at 2.88 Å
In ×1; neighbours 2 N at 2.15–2.27 Å, 2 In at 2.74–2.83 Å
In ×1; neighbours 3 N at 2.11–2.20 Å
In ×1; neighbours 3 N at 2.17–2.38 Å
In ×1; neighbours 2 N at 2.18–2.20 Å, 1 In at 2.74 Å
In ×1; neighbours 4 N at 2.07–2.63 Å
In ×1; neighbours 3 N at 2.13–2.33 Å
In ×1; neighbours 2 N at 2.12 Å, 1 In at 2.83 Å
In ×1; neighbours 3 N at 2.08–2.38 Å, 1 In at 2.74 Å
In ×1; neighbours 3 N at 2.19–2.26 Å, 1 In at 2.83 Å
In ×1; neighbours 3 N at 2.16–2.25 Å, 1 Pb at 2.88 Å
In ×1; neighbours 2 N at 2.15–2.35 Å
Pb ×1; neighbours 2 N at 2.23–2.29 Å, 1 In at 2.88 Å
Pb ×1; neighbours 3 N at 2.23–2.34 Å
Pb ×1; neighbours 3 N at 2.18–2.74 Å
N ×1; neighbours 3 In at 2.08–2.25 Å, 1 Pb at 2.23 Å
N ×1; neighbours 4 In at 2.07–2.38 Å
N ×1; neighbours 3 In at 2.13–2.27 Å, 1 Pb at 2.29 Å
N ×1; neighbours 3 In at 2.07–2.21 Å, 1 Pb at 2.27 Å
N ×1; neighbours 4 In at 2.08–2.27 Å
N ×1; neighbours 5 In at 2.15–2.63 Å
N ×1; neighbours 4 In at 2.15–2.20 Å
N ×1; neighbours 5 In at 2.21–2.36 Å
N ×1; neighbours 3 In at 2.04–2.20 Å, 1 Pb at 2.74 Å
N ×1; neighbours 4 In at 2.12–2.18 Å
N ×1; neighbours 5 In at 2.23–2.40 Å
N ×1; neighbours 4 In at 2.07–2.24 Å
N ×1; neighbours 3 In at 2.12–2.21 Å, 1 Pb at 2.34 Å
N ×1; neighbours 3 In at 2.11–2.20 Å, 1 Pb at 2.23 Å
N ×1; neighbours 5 In at 2.18–2.38 Å
N ×1; neighbours 3 In at 2.18–2.25 Å, 1 Pb at 2.22 Å
N ×1; neighbours 4 In at 2.08–2.32 Å
N ×1; neighbours 3 In at 2.13–2.18 Å, 1 Pb at 2.18 Å
Volume 307.7 Å³ per formula unit, formation energy 0.395 eV/atom

---

Isostructural LuXGa, X = Ni, Pd and Pt, Pnma (No. 62)

| compound | a (Å) | b (Å) | c (Å) | volume per formula unit (Å³) | X–Ga distance (Å) | energy of formation (eV/atom) |
| --- | --- | --- | --- | --- | --- | --- |
| LuNiGa | 6.666 | 4.201 | 7.254 | 50.8 | 2.46 | -0.701 |
| LuPdGa | 6.703 | 4.368 | 7.527 | 55.1 | 2.55 | -0.956 |
| LuPtGa | 6.682 | 4.351 | 7.538 | 54.8 | 2.55 | -1.153 |